Crystal structures (computed, ±0.07 eV/atom)

CoTi2Se4
Space group C2/m (No. 12), 14 atoms in the conventional cell
Cell: a = 13.216 Å, b = 3.562 Å, c = 6.168 Å, β = 117.41 °
Ti ×4 at 0.2484 0.5000 0.7315
Co ×2 at 0.0000 0.0000 0.0000
Se ×4 at 0.3857 0.5000 0.5492
Se ×4 at 0.1235 0.5000 0.9569
Volume 128.9 Å³ per formula unit, formation energy -1.080 eV/atom

VC6O6
Space group P2_1/c (No. 14), 52 atoms in the conventional cell
Cell: a = 6.304 Å, b = 11.619 Å, c = 12.344 Å, β = 118.57 °
V ×4 at 0.3097 0.8727 0.2544
C ×4 at 0.5852 0.7813 0.2621
C ×4 at 0.0314 0.9631 0.2452
C ×4 at 0.2986 0.9805 0.1250
C ×4 at 0.5601 0.5216 0.8769
C ×4 at 0.0570 0.7674 0.1306
C ×4 at 0.3215 0.7324 0.8865
O ×4 at 0.7439 0.7294 0.2673
O ×4 at 0.8697 0.0136 0.2379
O ×4 at 0.2915 0.0434 0.0523
O ×4 at 0.7028 0.4609 0.9465
O ×4 at 0.9111 0.7086 0.0605
O ×4 at 0.3290 0.7916 0.9619
Volume 198.5 Å³ per formula unit, formation energy -0.745 eV/atom

MoW3Se2S6
Space group P3m1 (No. 156), 12 atoms in the conventional cell
Cell: a = 3.181 Å, c = 33.861 Å
Mo ×1 at 0.0000 0.0000 0.2803
W ×1 at 0.6667 0.3333 0.0993
W ×1 at 0.6667 0.3333 0.4676
W ×1 at 0.0000 0.0000 0.6557
Se ×1 at 0.0000 0.0000 0.4172
Se ×1 at 0.0000 0.0000 0.5180
S ×1 at 0.6667 0.3333 0.3262
S ×1 at 0.6667 0.3333 0.7017
S ×1 at 0.0000 0.0000 0.0533
S ×1 at 0.0000 0.0000 0.1453
S ×1 at 0.6667 0.3333 0.2345
S ×1 at 0.6667 0.3333 0.6096
Volume 296.6 Å³ per formula unit, formation energy -0.819 eV/atom

DyRhB4
Space group Pbam (No. 55), 24 atoms in the conventional cell
Cell: a = 5.941 Å, b = 11.519 Å, c = 3.524 Å
Dy ×4 at 0.3694 0.1491 0.5000
B ×4 at 0.1127 0.0469 0.0000
B ×4 at 0.1359 0.4687 0.0000
B ×4 at 0.0231 0.1921 0.0000
B ×4 at 0.2093 0.3136 0.0000
Rh ×4 at 0.3587 0.4060 0.5000
Volume 60.3 Å³ per formula unit, formation energy -0.656 eV/atom

Na3H4B5O11
Space group Pbca (No. 61), 184 atoms in the conventional cell
Cell: a = 8.744 Å, b = 18.147 Å, c = 10.841 Å
Na ×8 at 0.9317 0.9334 0.6066
Na ×8 at 0.9129 0.7589 0.5765
Na ×8 at 0.6243 0.0416 0.5988
B ×8 at 0.6719 0.8170 0.7180
B ×8 at 0.4084 0.8428 0.6520
B ×8 at 0.6212 0.8637 0.5001
B ×8 at 0.7094 0.8161 0.2966
B ×8 at 0.7491 0.9477 0.3448
H ×8 at 0.7428 0.0531 0.2892
H ×8 at 0.9696 0.9288 0.3895
H ×8 at 0.1472 0.8437 0.5429
H ×8 at 0.1181 0.8168 0.4101
O ×8 at 0.7538 0.8467 0.8267
O ×8 at 0.5074 0.8274 0.7459
O ×8 at 0.7079 0.7372 0.7058
O ×8 at 0.7182 0.8547 0.6078
O ×8 at 0.4554 0.8554 0.5343
O ×8 at 0.6506 0.8029 0.4105
O ×8 at 0.6366 0.9353 0.4419
O ×8 at 0.7701 0.8825 0.2650
O ×8 at 0.7011 0.0069 0.2606
O ×8 at 0.8986 0.9692 0.3977
O ×8 at 0.0718 0.8460 0.4758
Volume 215.0 Å³ per formula unit, formation energy -2.260 eV/atom

Tl2Fe2S3O12
Space group P2_13 (No. 198), 76 atoms in the conventional cell
Cell: a = 10.045 Å
Tl ×4 at 0.5505 0.5505 0.5505
Tl ×4 at 0.3195 0.3195 0.3195
Fe ×4 at 0.8353 0.8353 0.8353
Fe ×4 at 0.0961 0.0961 0.0961
S ×12 at 0.5190 0.7165 0.8761
O ×12 at 0.5033 0.5772 0.8315
O ×12 at 0.7606 0.0005 0.9426
O ×12 at 0.5354 0.3048 0.7268
O ×12 at 0.6592 0.7462 0.9028
Volume 253.4 Å³ per formula unit, formation energy -1.552 eV/atom

N5I
Space group P-1 (No. 2), 12 atoms in the conventional cell
Cell: a = 4.124 Å, b = 8.109 Å, c = 8.115 Å, α = 83.83 °, β = 87.03 °, γ = 80.98 °
I ×2 at 0.2326 0.3825 0.7603
N ×2 at 0.5109 0.3175 0.2659
N ×2 at 0.9031 0.0106 0.4543
N ×2 at 0.3868 0.2329 0.1947
N ×2 at 0.0237 0.0521 0.9542
N ×2 at 0.6425 0.3956 0.3595
Volume 133.2 Å³ per formula unit, formation energy 0.645 eV/atom

URhAl
Space group P-62m (No. 189), 9 atoms in the conventional cell
Cell: a = 6.857 Å, c = 4.096 Å
U ×3 at 0.5767 0.0000 0.5000
Al ×3 at 0.2349 0.0000 0.0000
Rh ×1 at 0.0000 0.0000 0.5000
Rh ×2 at 0.3333 0.6667 0.0000
Volume 55.6 Å³ per formula unit, formation energy -0.669 eV/atom

Crystal structure (±0.05 eV per atom)

V3Cr3B8
Space group Pmm2 (No. 25), 14 atoms in the conventional cell
Cell: a = 2.949 Å, b = 3.000 Å, c = 13.057 Å
V ×1 at 0.0000 0.5000 0.8114; neighbours 7 B at 2.20–2.29 Å, 4 Cr at 2.65 Å, 6 V at 2.88–3.00 Å
V ×1 at 0.5000 0.5000 0.0013; neighbours 12 B at 2.27–2.35 Å, 2 Cr at 2.84 Å, 6 V at 2.88–3.00 Å
V ×1 at 0.0000 0.0000 0.4990; neighbours 12 B at 2.27–2.35 Å, 4 Cr at 2.84–2.87 Å, 4 V at 2.95–3.00 Å
Cr ×1 at 0.0000 0.5000 0.1868; neighbours 7 B at 2.16–2.27 Å, 8 Cr at 2.67–3.00 Å, 2 V at 2.84 Å
Cr ×1 at 0.5000 0.0000 0.6875; neighbours 7 B at 2.19–2.30 Å, 6 V at 2.65–2.87 Å, 4 Cr at 2.95–3.00 Å
Cr ×1 at 0.5000 0.0000 0.3132; neighbours 7 B at 2.16–2.27 Å, 8 Cr at 2.67–3.00 Å, 2 V at 2.84 Å
B ×1 at 0.5000 0.5000 0.4327; neighbours 3 B at 1.73–1.75 Å, 2 Cr at 2.16 Å, 4 V at 2.27 Å
B ×1 at 0.0000 0.0000 0.9351; neighbours 3 B at 1.73 Å, 6 V at 2.20–2.27 Å
B ×1 at 0.0000 0.0000 0.0677; neighbours 3 B at 1.73–1.75 Å, 2 Cr at 2.16 Å, 4 V at 2.28 Å
B ×1 at 0.5000 0.5000 0.5653; neighbours 3 B at 1.73 Å, 2 Cr at 2.19 Å, 4 V at 2.27 Å
B ×1 at 0.0000 0.5000 0.3607; neighbours 2 B at 1.75 Å, 5 Cr at 2.19–2.27 Å, 2 V at 2.35 Å
B ×1 at 0.5000 0.0000 0.8635; neighbours 2 B at 1.75 Å, 6 V at 2.21–2.34 Å, 1 Cr at 2.30 Å
B ×1 at 0.5000 0.0000 0.1396; neighbours 2 B at 1.75 Å, 5 Cr at 2.19–2.27 Å, 2 V at 2.35 Å
B ×1 at 0.0000 0.5000 0.6364; neighbours 2 B at 1.74 Å, 4 Cr at 2.21 Å, 3 V at 2.29–2.34 Å
Volume 115.5 Å³ per formula unit, formation energy -8.87 eV per formula unit